# Relaxed crystal structures (calculated, from a machine-learned potential, ±0.04 eV per atom)

### USeS
Space group Pnma (No. 62), 12 atoms in the conventional cell
Cell: a = 7.289 Å, b = 4.151 Å, c = 8.560 Å
U ×4 at 0.2304 0.2500 0.3724
Se ×4 at 0.0320 0.7500 0.1635
S ×4 at 0.8569 0.2500 0.4320
Volume 64.8 Å³ per formula unit, formation energy -5.29 eV per formula unit

### U2SeS
Space group P4/mmm (No. 123), 4 atoms in the conventional cell
Cell: a = 3.993 Å, c = 5.648 Å
U ×1 at 0.5000 0.5000 0.5000
U ×1 at 0.0000 0.0000 0.0000
Se ×1 at 0.0000 0.0000 0.5000
S ×1 at 0.5000 0.5000 0.0000
Volume 90.1 Å³ per formula unit, formation energy -6.33 eV per formula unit